Crystal structures (computed, ±3 kJ/mol per atom)

### LiTl6Si2O7
Space group P1 (No. 1), 16 atoms in the conventional cell
Cell: a = 5.165 Å, b = 7.557 Å, c = 8.321 Å, α = 66.21 °, β = 87.80 °, γ = 87.25 °
Li ×1 at 0.1810 0.9697 0.5212; neighbours 4 O at 1.88–2.21 Å
Tl ×1 at 0.7549 0.0531 0.1948; neighbours 3 O at 2.46–2.82 Å
Tl ×1 at 0.7205 0.5795 0.1563; neighbours 3 O at 2.42–2.73 Å
Tl ×1 at 0.6943 0.2203 0.6459; neighbours 4 O at 2.47–2.95 Å
Tl ×1 at 0.1959 0.8636 0.9053; neighbours 3 O at 2.49–2.65 Å
Tl ×1 at 0.1687 0.4233 0.8412; neighbours 4 O at 2.54–2.77 Å
Tl ×1 at 0.1697 0.6657 0.4011; neighbours 6 O at 2.49–3.12 Å
Si ×1 at 0.2506 0.2916 0.2833; neighbours 3 O at 1.57 Å
Si ×1 at 0.7008 0.7340 0.6573; neighbours 4 O at 1.63–1.66 Å
O ×1 at 0.2326 0.4915 0.1190; neighbours 1 Si at 1.58 Å, 5 Tl at 2.60–3.12 Å
O ×1 at 0.2148 0.2757 0.4777; neighbours 1 Si at 1.58 Å, 1 Li at 2.21 Å, 3 Tl at 2.75–2.95 Å
O ×1 at 0.2748 0.0926 0.2652; neighbours 1 Si at 1.57 Å, 1 Li at 2.00 Å, 3 Tl at 2.56–3.03 Å
O ×1 at 0.8382 0.6807 0.8486; neighbours 1 Si at 1.66 Å, 3 Tl at 2.42–2.54 Å
O ×1 at 0.7796 0.5569 0.5961; neighbours 1 Si at 1.64 Å, 3 Tl at 2.47–2.77 Å
O ×1 at 0.8249 0.9312 0.5123; neighbours 1 Si at 1.63 Å, 1 Li at 1.88 Å, 3 Tl at 2.46–3.01 Å
O ×1 at 0.3846 0.7587 0.6771; neighbours 1 Si at 1.64 Å, 1 Li at 1.90 Å, 3 Tl at 2.49–2.93 Å
Volume 296.8 Å³ per formula unit, formation energy -2358 kJ/mol

---

### Li4V2Si3O12
Space group R-3c (No. 167), 126 atoms in the conventional cell
Cell: a = 8.776 Å, c = 19.766 Å
Li ×18 at 0.6667 0.7475 0.5833; neighbours 4 O at 2.07–2.24 Å
Li ×6 at 0.0000 0.0000 0.5000; neighbours 6 O at 2.12 Å
V ×12 at 0.0000 0.0000 0.8609; neighbours 6 O at 1.85–1.97 Å
Si ×18 at 0.6667 0.0426 0.5833; neighbours 4 O at 1.62 Å
O ×36 at 0.8511 0.5232 0.5156; neighbours 1 Si at 1.62 Å, 1 V at 1.85 Å, 1 Li at 2.24 Å
O ×36 at 0.8361 0.0161 0.5754; neighbours 1 Si at 1.62 Å, 1 V at 1.97 Å, 2 Li at 2.07–2.12 Å
Volume 219.7 Å³ per formula unit, formation energy -5457 kJ/mol

---

LiSi3 polymorphs (±0.6 kcal/mol)

a) I4/mmm, 55.6 Å³ per formula unit, energy above the lowest 0.5 kcal/mol
   Li: 12 Si at 2.64–2.73 Å
   Si: 4 Si at 2.64 Å, 4 Li at 2.73 Å
   Si: 4 Li at 2.64 Å

b) P6_3/mmc, 57.5 Å³ per formula unit, energy above the lowest 0.0 kcal/mol
   Li: 12 Si at 2.70–2.81 Å
   Si: 2 Si at 2.56 Å, 4 Li at 2.70–2.81 Å

---

Li4ASi2O7 (Cc), A = Mn, Fe, Ni and Cu (±0.03 eV/atom)

Li4MnSi2O7: a 13.253 Å; b 5.398 Å; c 7.987 Å; β 95.4 °; A–O distance 2.02 Å; formation energy from the elements -2.754 eV/atom. Li4FeSi2O7: a 13.150 Å; b 5.381 Å; c 7.962 Å; β 94.7 °; A–O distance 1.98 Å; formation energy from the elements -2.656 eV/atom. Li4NiSi2O7: a 13.085 Å; b 5.395 Å; c 7.885 Å; β 95.7 °; A–O distance 1.94 Å; formation energy from the elements -2.601 eV/atom. Li4CuSi2O7: a 12.963 Å; b 5.368 Å; c 7.976 Å; β 93.7 °; A–O distance 1.91 Å; formation energy from the elements -2.540 eV/atom.

---

Crystal structures (±3 kJ/mol per atom)

Sr2MgV2Si4O14
Space group Pm (No. 6), 23 atoms in the conventional cell
Cell: a = 5.503 Å, b = 7.198 Å, c = 7.672 Å, β = 110.71 °
Sr ×1 at 0.1678 0.5000 0.3734
Sr ×1 at 0.7982 0.0000 0.5984
Mg ×1 at 0.6822 0.5000 0.9574
V ×1 at 0.9401 0.5000 0.7527
V ×1 at 0.0819 0.0000 0.2207
Si ×2 at 0.3973 0.2208 0.7752
Si ×2 at 0.5761 0.2733 0.2233
O ×1 at 0.6260 0.5000 0.2794
O ×1 at 0.4107 0.0000 0.7471
O ×2 at 0.4734 0.2788 0.9962
O ×2 at 0.6250 0.3141 0.7239
O ×2 at 0.8606 0.1822 0.2953
O ×2 at 0.3796 0.8136 0.3127
O ×2 at 0.1123 0.7113 0.6598
O ×1 at 0.9946 0.0000 0.9984
O ×1 at 0.0376 0.5000 0.0412
Volume 284.2 Å³ per formula unit, formation energy -6488 kJ/mol

Mg14TiSiO16
Space group P1 (No. 1), 32 atoms in the conventional cell
Cell: a = 4.277 Å, b = 8.415 Å, c = 8.458 Å, α = 90.13 °, β = 90.04 °, γ = 90.13 °
Mg ×1 at 0.0056 0.0027 0.4983
Mg ×1 at 0.0049 0.4992 0.5027
Mg ×1 at 0.5064 0.2581 0.0007
Mg ×1 at 0.4998 0.7436 0.0002
Mg ×1 at 0.5061 0.2512 0.5002
Mg ×1 at 0.5052 0.7497 0.4998
Mg ×1 at 0.5053 0.0004 0.2513
Mg ×1 at 0.5027 0.4996 0.2507
Mg ×1 at 0.5059 0.0007 0.7485
Mg ×1 at 0.5020 0.5000 0.7497
Mg ×1 at 0.0056 0.2550 0.2476
Mg ×1 at 0.0041 0.7462 0.2573
Mg ×1 at 0.0058 0.2450 0.7517
Mg ×1 at 0.0049 0.7577 0.7408
Ti ×1 at 0.0052 0.9944 0.0001
Si ×1 at 0.9784 0.5179 0.9779
O ×1 at 0.0053 0.9981 0.2598
O ×1 at 0.0060 0.5020 0.2702
O ×1 at 0.0058 0.9996 0.7394
O ×1 at 0.0092 0.5060 0.7508
O ×1 at 0.5066 0.2517 0.2482
O ×1 at 0.5053 0.7480 0.2475
O ×1 at 0.5070 0.2520 0.7529
O ×1 at 0.5058 0.7493 0.7514
O ×1 at 0.5060 0.9932 0.9997
O ×1 at 0.3577 0.5003 0.9998
O ×1 at 0.5056 0.0004 0.5001
O ×1 at 0.5062 0.5005 0.5060
O ×1 at 0.0101 0.2362 0.9983
O ×1 at 0.0040 0.7394 0.9927
O ×1 at 0.0062 0.2512 0.5039
O ×1 at 0.0052 0.7508 0.5018
Volume 304.4 Å³ per formula unit, formation energy -8939 kJ/mol

Mg6TiSiO8
Space group Cm (No. 8), 32 atoms in the conventional cell
Cell: a = 6.027 Å, b = 6.230 Å, c = 8.418 Å, β = 90.02 °
Mg ×2 at 0.9927 0.5000 0.9996
Mg ×2 at 0.9670 0.5000 0.5002
Mg ×4 at 0.2439 0.7492 0.7471
Mg ×4 at 0.2445 0.7493 0.2519
Ti ×2 at 0.4921 0.5000 0.0016
Si ×2 at 0.4975 0.5000 0.4912
O ×2 at 0.4889 0.5000 0.7551
O ×2 at 0.4894 0.5000 0.2541
O ×2 at 0.9930 0.5000 0.7469
O ×2 at 0.9934 0.5000 0.2528
O ×4 at 0.2423 0.7509 0.0021
O ×4 at 0.8121 0.2004 0.4982
Volume 158.0 Å³ per formula unit, formation energy -4153 kJ/mol

---

LiMg6SiO8 polymorphs (±10 kJ/mol)

a) Amm2, 148.8 Å³ per formula unit, relative energy 18.2 kJ/mol; a = 8.239 Å, b = 6.057 Å, c = 5.963 Å
   Li: 6 O at 2.12–2.27 Å
   Mg: 6 O at 1.98–2.23 Å
   Si: 4 O at 1.68–1.86 Å
   O: 0 to 1 Si at 1.68–1.86 Å, 4 to 6 Mg at 1.98–2.23 Å, 0 to 2 Li at 2.12–2.27 Å

b) Amm2, 148.0 Å³ per formula unit, relative energy 0.0 kJ/mol; a = 8.224 Å, b = 6.017 Å, c = 5.981 Å
   Li: 6 O at 2.04–2.27 Å
   Mg: 6 O at 2.03–2.14 Å
   Si: 4 O at 1.64–1.98 Å
   O: 2 to 6 Mg at 2.03–2.14 Å, 0 to 2 Li at 2.04–2.27 Å, 0 to 1 Si at 1.64–1.98 Å

---

Crystal structures (±1.2 kcal/mol per atom)

### Mg5Si6
Space group Pm (No. 6), 22 atoms in the conventional cell
Cell: a = 7.728 Å, b = 3.652 Å, c = 14.605 Å, β = 92.03 °
Mg ×1 at 0.8532 0.0000 0.9431
Mg ×1 at 0.4516 0.0000 0.4850
Mg ×1 at 0.9060 0.0000 0.6836
Mg ×1 at 0.1557 0.5000 0.3824
Mg ×1 at 0.2735 0.5000 0.1924
Mg ×1 at 0.6236 0.5000 0.8145
Mg ×1 at 0.2676 0.5000 0.6726
Mg ×1 at 0.8009 0.0000 0.3650
Mg ×1 at 0.6813 0.5000 0.0927
Mg ×1 at 0.1945 0.5000 0.9869
Si ×1 at 0.4717 0.0000 0.9291
Si ×1 at 0.4010 0.0000 0.0831
Si ×1 at 0.1120 0.0000 0.5351
Si ×1 at 0.9118 0.5000 0.5087
Si ×1 at 0.9987 0.5000 0.8233
Si ×1 at 0.9919 0.0000 0.1156
Si ×1 at 0.5001 0.5000 0.3374
Si ×1 at 0.6475 0.5000 0.5869
Si ×1 at 0.5564 0.0000 0.6787
Si ×1 at 0.5451 0.0000 0.2333
Si ×1 at 0.9452 0.5000 0.2208
Si ×1 at 0.2072 0.0000 0.8261
Volume 206.0 Å³ per formula unit, formation energy 30 kcal/mol

### RbAu4In6
Space group P-6m2 (No. 187), 11 atoms in the conventional cell
Cell: a = 8.010 Å, c = 4.435 Å
Rb ×1 at 0.0000 0.0000 0.5000
In ×3 at 0.5338 0.4662 0.5000
In ×3 at 0.1961 0.8039 0.0000
Au ×3 at 0.7919 0.2081 0.0000
Au ×1 at 0.3333 0.6667 0.5000
Volume 246.5 Å³ per formula unit, formation energy -68 kcal/mol

### Ba3Ti3B2O12
Space group P31m (No. 157), 20 atoms in the conventional cell
Cell: a = 8.699 Å, c = 3.891 Å
Ba ×3 at 0.4015 0.4015 0.4946
Ti ×3 at 0.7641 0.7641 0.9649
B ×2 at 0.6667 0.3333 0.0080
O ×6 at 0.1810 0.5057 0.0105
O ×3 at 0.0000 0.2613 0.5127
O ×3 at 0.0000 0.8102 0.0012
Volume 255.0 Å³ per formula unit, formation energy -1505 kcal/mol

### Rb2Ge2S5
Space group C2/c (No. 15), 72 atoms in the conventional cell
Cell: a = 15.280 Å, b = 15.331 Å, c = 9.035 Å, β = 106.60 °
Rb ×8 at 0.1559 0.6343 0.8791
Rb ×8 at 0.6351 0.4279 0.6302
Ge ×8 at 0.1066 0.6273 0.4059
Ge ×8 at 0.9326 0.2032 0.8830
S ×8 at 0.1745 0.7125 0.2680
S ×8 at 0.9586 0.2845 0.4582
S ×8 at 0.2082 0.5520 0.5621
S ×8 at 0.1210 0.8748 0.9703
S ×4 at 0.0000 0.8845 0.2500
S ×4 at 0.0000 0.5427 0.2500
Volume 253.5 Å³ per formula unit, formation energy -195 kcal/mol

---

MgQ2Si2 (P4/mbm), Q = La, Ce, Pr, Nd, Sm, Gd, Tb, Dy, Ho, Er, Tm and Yb (±0.05 eV/atom)

- MgLa2Si2: a 7.474 Å, c 4.455 Å, energy of formation −0.721 eV/atom
- MgCe2Si2: a 7.297 Å, c 4.351 Å, energy of formation −0.731 eV/atom
- MgPr2Si2: a 7.356 Å, c 4.346 Å, energy of formation −0.743 eV/atom
- MgNd2Si2: a 7.316 Å, c 4.317 Å, energy of formation −0.748 eV/atom
- MgSm2Si2: a 7.250 Å, c 4.267 Å, energy of formation −0.746 eV/atom
- MgGd2Si2: a 7.202 Å, c 4.228 Å, energy of formation −0.757 eV/atom
- MgTb2Si2: a 7.162 Å, c 4.192 Å, energy of formation −0.770 eV/atom
- MgDy2Si2: a 7.126 Å, c 4.174 Å, energy of formation −0.769 eV/atom
- MgHo2Si2: a 7.096 Å, c 4.155 Å, energy of formation −0.774 eV/atom
- MgEr2Si2: a 7.073 Å, c 4.134 Å, energy of formation −0.771 eV/atom
- MgTm2Si2: a 7.050 Å, c 4.121 Å, energy of formation −0.751 eV/atom
- MgYb2Si2: a 7.099 Å, c 4.189 Å, energy of formation −0.516 eV/atom

---

MgSi6O12 polymorphs (±3 kcal/mol)

A) P1, 240.7 Å³ per formula unit, energy above the lowest 0.8 kcal/mol
   Mg: 4 O at 1.85–2.08 Å
   Si: 3 to 4 O at 1.55–1.85 Å
   O: 1 to 3 Si at 1.55–1.85 Å, 0 to 1 Mg at 1.85–2.08 Å
B) P-1, 268.9 Å³ per formula unit, energy above the lowest 7.2 kcal/mol
   Mg: 6 O at 1.89–2.23 Å
   Si: 3 to 4 O at 1.56–1.65 Å, 0 to 1 Si at 2.44 Å
   O: 1 to 2 Si at 1.56–1.65 Å, 0 to 1 Mg at 1.89–2.23 Å
C) P1, 247.1 Å³ per formula unit, energy above the lowest 0.0 kcal/mol
   Mg: 4 O at 1.84–2.16 Å
   Si: 3 to 4 O at 1.54–1.77 Å
   O: 1 to 2 Si at 1.54–1.77 Å, 0 to 1 Mg at 1.84–2.16 Å